## Crystal structures of Na4PbP6O18 (computed, ±7 meV/atom)

1) P1, 420.3 Å³ per formula unit, relative energy 51 meV/atom
   Na: 5 to 6 O at 2.18–2.97 Å
   P: 4 O at 1.47–1.68 Å
   Pb: 5 O at 2.29–2.88 Å
   O: 1 to 2 P at 1.47–1.68 Å, 0 to 3 Na at 2.18–2.97 Å, 0 to 1 Pb at 2.29–2.88 Å
2) P1, 367.7 Å³ per formula unit, relative energy 0 meV/atom
   Na: 5 to 7 O at 2.30–3.01 Å
   P: 4 O at 1.47–1.62 Å
   Pb: 7 O at 2.40–2.77 Å
   O: 1 to 2 P at 1.47–1.62 Å, 0 to 3 Na at 2.30–3.01 Å, 0 to 1 Pb at 2.40–2.77 Å

## Crystal structures of Na4PtO4

1) P-1, 116.7 Å³ per formula unit, energy above the lowest 71 meV/atom; a = 4.394 Å, b = 5.795 Å, c = 9.882 Å, α = 90.9 °, β = 90.1 °, γ = 111.9 °
   Na: 3 to 6 O at 2.16–2.54 Å
   Pt: 6 O at 2.02–2.38 Å
   O: 1 to 2 Pt at 2.02–2.38 Å, 4 to 5 Na at 2.16–2.54 Å

2) C2/m, 116.3 Å³ per formula unit, energy above the lowest 0 meV/atom; a = 10.769 Å, b = 3.222 Å, c = 7.870 Å, β = 121.6 °
   Na: 4 to 5 O at 2.20–2.44 Å
   Pt: 6 O at 2.08 Å
   O: 1 to 2 Pt at 2.08 Å, 4 to 5 Na at 2.20–2.44 Å

## Crystal structures of Na4Ti7O16

A) Pm, 301.5 Å³ per formula unit, energy above the lowest 28 meV/atom
   Na: 6 to 7 O at 2.09–3.05 Å
   Ti: 6 O at 1.84–2.15 Å
   O: 2 to 3 Ti at 1.84–2.15 Å, 0 to 4 Na at 2.09–3.05 Å
B) Pm, 327.6 Å³ per formula unit, energy above the lowest 0 meV/atom
   Na: 4 O at 2.11–2.27 Å
   Ti: 6 O at 1.78–2.21 Å
   O: 2 to 3 Ti at 1.78–2.21 Å, 1 Na at 2.11–2.27 Å

## Crystal structures of Na4TiP2O9 (±10 kJ/mol)

a) Pc, 202.8 Å³ per formula unit, relative energy 0.0 kJ/mol; a = 13.272 Å, b = 7.507 Å, c = 20.449 Å, β = 95.5 °
   Na: 4 to 7 O at 2.18–3.02 Å
   Ti: 6 O at 1.73–2.13 Å
   P: 4 O at 1.51–1.57 Å
   O: 0 to 1 P at 1.51–1.57 Å, 1 to 4 Na at 2.18–3.02 Å, 0 to 2 Ti at 1.73–2.13 Å

b) Aem2, 205.1 Å³ per formula unit, relative energy 9.3 kJ/mol; a = 7.550 Å, b = 15.466 Å, c = 7.025 Å
   Na: 5 to 8 O at 2.17–2.95 Å
   Ti: 6 O at 1.74–2.07 Å
   P: 4 O at 1.51–1.57 Å
   O: 0 to 1 P at 1.51–1.57 Å, 2 to 3 Na at 2.17–2.95 Å, 0 to 2 Ti at 1.74–2.07 Å

## Crystal structures of Na4UC3O11 (±12 kJ/mol)

a) P-3c1, 237.8 Å³ per formula unit, relative energy 5.1 kJ/mol; a = 9.285 Å, c = 12.740 Å
   Na: 6 O at 2.28–3.01 Å
   U: 8 O at 1.82–2.41 Å
   C: 3 O at 1.25–1.30 Å
   O: 0 to 1 C at 1.25–1.30 Å, 1 to 3 Na at 2.28–3.01 Å, 0 to 1 U at 1.82–2.41 Å

b) C2/c, 236.5 Å³ per formula unit, relative energy 4.2 kJ/mol; a = 16.029 Å, b = 9.293 Å, c = 12.717 Å, β = 92.6 °
   Na: 5 to 6 O at 2.27–2.70 Å
   U: 8 O at 1.82–2.43 Å
   C: 3 O at 1.25–1.30 Å
   O: 0 to 1 C at 1.25–1.30 Å, 1 to 3 Na at 2.27–2.70 Å, 0 to 1 U at 1.82–2.43 Å

c) Cc, 235.5 Å³ per formula unit, relative energy 0.0 kJ/mol; a = 9.228 Å, b = 15.987 Å, c = 6.390 Å, β = 92.2 °
   Na: 6 O at 2.30–2.68 Å
   U: 8 O at 1.82–2.41 Å
   C: 3 O at 1.25–1.31 Å
   O: 0 to 1 C at 1.25–1.31 Å, 1 to 3 Na at 2.30–2.68 Å, 0 to 1 U at 1.82–2.41 Å

## Crystal structures of Na4WO5 (±6 kJ/mol)

1) P-1, 118.0 Å³ per formula unit, energy above the lowest 0.0 kJ/mol; a = 5.622 Å, b = 5.648 Å, c = 8.408 Å, α = 101.3 °, β = 109.2 °, γ = 102.2 °
   Na: 6 O at 2.27–2.73 Å
   W: 6 O at 1.85–2.08 Å
   O: 1 to 2 W at 1.85–2.08 Å, 4 to 5 Na at 2.27–2.73 Å

2) P1, 146.7 Å³ per formula unit, energy above the lowest 836.6 kJ/mol; a = 4.985 Å, b = 6.380 Å, c = 9.994 Å, α = 74.2 °, β = 79.2 °, γ = 75.3 °
   Na: 4 to 6 O at 2.16–2.90 Å
   W: 4 O at 1.80–2.09 Å
   O: 0 to 1 O at 1.51 Å, 0 to 1 W at 1.80–2.09 Å, 3 to 5 Na at 2.16–2.90 Å